## Crystal structures (computed, ±0.05 eV per atom)

C2H5ClO
Space group P2_1/c (No. 14), 36 atoms in the conventional cell
Cell: a = 6.186 Å, b = 7.804 Å, c = 8.425 Å, β = 114.55 °
H ×4; neighbours 1 C at 1.08 Å
H ×4; neighbours 1 C at 1.08 Å
H ×4; neighbours 1 C at 1.09 Å
H ×4; neighbours 1 C at 1.09 Å
H ×4; neighbours 1 C at 1.09 Å
C ×4; neighbours 3 H at 1.08 Å, 1 O at 1.43 Å
C ×4; neighbours 2 H at 1.08 Å, 1 O at 1.37 Å, 1 Cl at 1.84 Å
Cl ×4; neighbours 1 C at 1.84 Å
O ×4; neighbours 2 C at 1.37–1.43 Å
Volume 92.5 Å³ per formula unit, formation energy -3.55 eV per formula unit

C3HClO2
Space group P2_1/c (No. 14), 28 atoms in the conventional cell
Cell: a = 7.512 Å, b = 5.471 Å, c = 9.788 Å, β = 122.47 °
H ×4; neighbours 1 O at 0.98 Å
C ×4; neighbours 2 C at 1.35–1.45 Å, 1 Cl at 1.71 Å
C ×4; neighbours 1 O at 1.32 Å, 2 C at 1.35–1.50 Å
C ×4; neighbours 1 O at 1.22 Å, 2 C at 1.45–1.50 Å
Cl ×4; neighbours 1 C at 1.71 Å
O ×4; neighbours 1 C at 1.22 Å
O ×4; neighbours 1 H at 0.98 Å, 1 C at 1.32 Å
Volume 84.8 Å³ per formula unit, formation energy -3.73 eV per formula unit